Relaxed crystal structure (calculated, machine-learned potential, ±0.7 kcal/mol per atom)

Fe35Ti8O64
Space group P1 (No. 1), 107 atoms in the conventional cell
Cell: a = 8.348 Å, b = 8.369 Å, c = 16.699 Å, α = 90.17 °, β = 90.07 °, γ = 90.07 °
Ti: neighbours 6 O at 1.82–2.17 Å
Fe: neighbours 4 to 6 O at 1.83–2.26 Å
O: neighbours 1 to 4 Fe at 1.83–2.26 Å, 0 to 2 Ti at 1.82–2.17 Å
Volume 1166.8 Å³ per formula unit, formation energy −4937 kcal/mol